## Crystal structure (calculated, ±0.03 eV per atom)

### LiMnF3
Space group Pnma (No. 62), 20 atoms in the conventional cell
Cell: a = 6.981 Å, b = 3.645 Å, c = 9.829 Å
Li ×4 at 0.8394 0.7500 0.9773; neighbours 5 F at 1.85–2.03 Å
Mn ×4 at 0.9419 0.7500 0.2779; neighbours 5 F at 2.03–2.11 Å
F ×4 at 0.5852 0.7500 0.4114; neighbours 3 Li at 2.00–2.03 Å, 1 Mn at 2.11 Å
F ×4 at 0.7130 0.7500 0.1431; neighbours 1 Li at 1.85 Å, 2 Mn at 2.05–2.08 Å
F ×4 at 0.6252 0.7500 0.8545; neighbours 1 Li at 1.92 Å, 2 Mn at 2.03 Å
Volume 62.5 Å³ per formula unit, formation energy -15.03 eV per formula unit